Crystal structures (computed, ±0.05 eV/atom)

CsTe
Space group Pbam (No. 55), 8 atoms in the conventional cell
Cell: a = 6.044 Å, b = 11.498 Å, c = 4.907 Å
Cs ×4 at 0.8344 0.3623 0.5000; neighbours 10 Cs at 3.75–6.04 Å, 8 Te at 3.80–4.05 Å
Te ×4 at 0.3610 0.4027 0.0000; neighbours 1 Te at 2.80 Å, 8 Cs at 3.80–4.05 Å
Volume 85.3 Å³ per formula unit, formation energy -1.088 eV/atom

Li2FePO4F
Space group Pbcn (No. 60), 72 atoms in the conventional cell
Cell: a = 4.960 Å, b = 12.917 Å, c = 11.268 Å
Li ×8 at 0.2100 0.7378 0.6771; neighbours 4 O at 2.05–2.24 Å, 2 F at 2.15 Å
Li ×8 at 0.2049 0.8655 0.3993; neighbours 4 O at 1.96–2.37 Å, 2 F at 1.97–2.26 Å
Fe ×8 at 0.2324 0.9929 0.1690; neighbours 4 O at 2.03–2.17 Å, 2 F at 2.05–2.18 Å
P ×8 at 0.2046 0.3710 0.9156; neighbours 4 O at 1.51–1.56 Å
O ×8 at 0.1086 0.3783 0.5922; neighbours 1 P at 1.56 Å, 1 Fe at 2.03 Å, 2 Li at 2.24–2.37 Å
O ×8 at 0.1799 0.9691 0.8549; neighbours 1 P at 1.55 Å, 2 Fe at 2.12–2.17 Å, 1 Li at 2.20 Å
O ×8 at 0.1907 0.7749 0.8538; neighbours 1 P at 1.51 Å, 3 Li at 1.96–2.07 Å
O ×8 at 0.2077 0.8713 0.0458; neighbours 1 P at 1.53 Å, 2 Li at 2.08–2.14 Å, 1 Fe at 2.10 Å
F ×4 at 0.0000 0.6058 0.7500; neighbours 2 Fe at 2.05 Å, 4 Li at 2.16–2.26 Å
F ×4 at 0.0000 0.8682 0.2500; neighbours 4 Li at 1.97–2.15 Å, 2 Fe at 2.18 Å
Volume 90.2 Å³ per formula unit, formation energy -2.518 eV/atom

CoH15C3P3NO12
Space group P2_1/c (No. 14), 140 atoms in the conventional cell
Cell: a = 9.120 Å, b = 15.830 Å, c = 9.624 Å, β = 114.64 °
Co ×4 at 0.0422 0.2074 0.6737; neighbours 6 O at 2.04–2.14 Å
P ×4 at 0.6768 0.2797 0.4972; neighbours 3 O at 1.49–1.57 Å, 1 C at 1.84 Å
P ×4 at 0.4366 0.0345 0.2143; neighbours 3 O at 1.48–1.57 Å, 1 C at 1.83 Å
P ×4 at 0.0470 0.1150 0.3846; neighbours 3 O at 1.49–1.56 Å, 1 C at 1.86 Å
H ×4 at 0.2701 0.0782 0.3679; neighbours 1 O at 1.00 Å
H ×4 at 0.5300 0.1620 0.4328; neighbours 1 O at 1.00 Å
H ×4 at 0.4210 0.8992 0.2360; neighbours 1 O at 1.00 Å
H ×4 at 0.3537 0.1700 0.8355; neighbours 1 O at 0.98 Å
H ×4 at 0.2792 0.1096 0.9174; neighbours 1 O at 0.99 Å
H ×4 at 0.1956 0.2722 0.5086; neighbours 1 O at 0.97 Å
H ×4 at 0.2712 0.3172 0.6714; neighbours 1 O at 0.98 Å
H ×4 at 0.9010 0.1642 0.8622; neighbours 1 O at 0.97 Å
H ×4 at 0.8157 0.1098 0.7164; neighbours 1 O at 0.97 Å
H ×4 at 0.9017 0.0821 0.1191; neighbours 1 C at 1.09 Å
H ×4 at 0.8995 0.9941 0.2364; neighbours 1 C at 1.09 Å
H ×4 at 0.5561 0.3199 0.6680; neighbours 1 C at 1.09 Å
H ×4 at 0.7591 0.2873 0.7657; neighbours 1 C at 1.10 Å
H ×4 at 0.7094 0.0500 0.4037; neighbours 1 C at 1.10 Å
H ×4 at 0.6953 0.9683 0.2763; neighbours 1 C at 1.09 Å
C ×4 at 0.8849 0.0620 0.2198; neighbours 2 H at 1.09 Å, 1 N at 1.43 Å, 1 P at 1.86 Å
C ×4 at 0.6765 0.3269 0.6720; neighbours 2 H at 1.09 Å, 1 N at 1.44 Å, 1 P at 1.84 Å
C ×4 at 0.6567 0.0327 0.2820; neighbours 2 H at 1.09 Å, 1 N at 1.44 Å, 1 P at 1.83 Å
N ×4 at 0.7294 0.0868 0.2077; neighbours 3 C at 1.43 Å
O ×4 at 0.0048 0.1107 0.5190; neighbours 1 P at 1.50 Å, 1 Co at 2.06 Å
O ×4 at 0.0669 0.2012 0.3317; neighbours 1 P at 1.49 Å, 1 Co at 2.04 Å
O ×4 at 0.1955 0.0573 0.4118; neighbours 1 H at 1.00 Å, 1 P at 1.56 Å
O ×4 at 0.8477 0.2784 0.5111; neighbours 1 P at 1.51 Å, 1 Co at 2.13 Å
O ×4 at 0.5552 0.3212 0.3571; neighbours 1 P at 1.49 Å
O ×4 at 0.6234 0.1882 0.5184; neighbours 1 H at 1.00 Å, 1 P at 1.57 Å
O ×4 at 0.3556 0.0343 0.0450; neighbours 1 P at 1.48 Å
O ×4 at 0.4079 0.9513 0.2885; neighbours 1 H at 1.00 Å, 1 P at 1.57 Å
O ×4 at 0.3947 0.1070 0.2950; neighbours 1 P at 1.52 Å
O ×4 at 0.2528 0.1561 0.8430; neighbours 2 H at 0.98 Å, 1 Co at 2.10 Å
O ×4 at 0.2071 0.2696 0.6130; neighbours 2 H at 0.97 Å, 1 Co at 2.08 Å
O ×4 at 0.9173 0.1364 0.7794; neighbours 2 H at 0.97 Å, 1 Co at 2.14 Å
Volume 315.7 Å³ per formula unit, formation energy -1.127 eV/atom

RuH17N6Cl3O2
Space group Pna2_1 (No. 33), 116 atoms in the conventional cell
Cell: a = 11.637 Å, b = 18.289 Å, c = 6.095 Å
H ×4 at 0.9884 0.7518 0.3383; neighbours 1 O at 0.97 Å
H ×4 at 0.2545 0.8308 0.2007
H ×4 at 0.0702 0.5148 0.0221; neighbours 1 N at 1.02 Å
H ×4 at 0.0600 0.4240 0.9868; neighbours 1 N at 1.02 Å
H ×4 at 0.1875 0.4619 0.0310; neighbours 1 N at 1.03 Å
H ×4 at 0.4291 0.4163 0.5331; neighbours 1 N at 1.02 Å
H ×4 at 0.1218 0.4781 0.7893; neighbours 1 N at 1.05 Å
H ×4 at 0.2161 0.5037 0.4014; neighbours 1 N at 1.03 Å
H ×4 at 0.3295 0.6204 0.9069; neighbours 1 N at 1.02 Å
H ×4 at 0.3893 0.6981 0.0057; neighbours 1 N at 1.02 Å
H ×4 at 0.2705 0.8483 0.0942
H ×4 at 0.1853 0.8049 0.6369; neighbours 1 N at 1.02 Å
H ×4 at 0.1273 0.7220 0.5701; neighbours 1 N at 1.02 Å
H ×4 at 0.0235 0.6624 0.9785; neighbours 1 Cl at 1.32 Å
H ×4 at 0.4095 0.4346 0.8031; neighbours 1 N at 1.03 Å
H ×4 at 0.5046 0.3713 0.7330; neighbours 1 N at 1.05 Å
H ×4 at 0.5295 0.4610 0.6765; neighbours 1 N at 1.03 Å
Ru ×4 at 0.6591 0.2910 0.0994; neighbours 2 N at 1.83 Å, 2 O at 1.94–2.03 Å, 1 Cl at 2.38 Å
N ×4 at 0.0325 0.9208 0.1835; neighbours 4 H at 1.02–1.05 Å
N ×4 at 0.1084 0.4695 0.9573; neighbours 4 H at 1.02–1.05 Å
N ×4 at 0.1718 0.5169 0.5428; neighbours 1 H at 1.03 Å, 1 N at 1.26 Å
N ×4 at 0.3699 0.6681 0.8703; neighbours 2 H at 1.02 Å, 1 Ru at 1.84 Å
N ×4 at 0.1995 0.7526 0.5860; neighbours 2 H at 1.02 Å, 1 Ru at 1.83 Å
N ×4 at 0.2040 0.5785 0.6127; neighbours 1 N at 1.26 Å, 1 O at 1.31 Å
Cl ×4 at 0.0858 0.6436 0.1497; neighbours 1 H at 1.32 Å
Cl ×4 at 0.1432 0.9436 0.6620
Cl ×4 at 0.4278 0.8215 0.7061; neighbours 1 Ru at 2.38 Å
O ×4 at 0.4404 0.7051 0.3433; neighbours 1 H at 0.97 Å, 1 Ru at 1.94 Å
O ×4 at 0.7790 0.8878 0.4877; neighbours 1 N at 1.31 Å, 1 Ru at 2.03 Å
Volume 324.3 Å³ per formula unit, formation energy -0.357 eV/atom

Er2TeO6
Space group P2_12_12_1 (No. 19), 36 atoms in the conventional cell
Cell: a = 5.213 Å, b = 9.002 Å, c = 9.859 Å
Er ×4 at 0.0199 0.8961 0.5385; neighbours 8 O at 2.21–3.10 Å
Er ×4 at 0.0376 0.7826 0.1356; neighbours 7 O at 2.24–2.47 Å
Te ×4 at 0.0386 0.5049 0.6476; neighbours 6 O at 1.89–1.95 Å
O ×4 at 0.0858 0.1551 0.9716; neighbours 1 Te at 1.91 Å, 2 Er at 2.21–2.24 Å
O ×4 at 0.1680 0.0514 0.7013; neighbours 1 Te at 1.89 Å, 2 Er at 2.24–2.26 Å
O ×4 at 0.1881 0.3591 0.7615; neighbours 1 Te at 1.90 Å, 2 Er at 2.27 Å
O ×4 at 0.1811 0.3596 0.1780; neighbours 1 Te at 1.93 Å, 3 Er at 2.27–3.10 Å
O ×4 at 0.2331 0.8860 0.9308; neighbours 1 Te at 1.94 Å, 3 Er at 2.29–2.58 Å
O ×4 at 0.2565 0.5855 0.0048; neighbours 1 Te at 1.95 Å, 3 Er at 2.27–2.47 Å
Volume 115.7 Å³ per formula unit, formation energy -2.873 eV/atom

Na4H2P4O13
Space group P2_12_12_1 (No. 19), 92 atoms in the conventional cell
Cell: a = 6.240 Å, b = 13.385 Å, c = 13.551 Å
Na ×4 at 0.3328 0.2137 0.9739; neighbours 6 O at 2.28–2.72 Å
Na ×4 at 0.1383 0.2079 0.4719; neighbours 6 O at 2.29–2.83 Å
Na ×4 at 0.1164 0.0088 0.0855; neighbours 6 O at 2.30–2.72 Å
Na ×4 at 0.3895 0.1936 0.7332; neighbours 7 O at 2.28–2.97 Å
P ×4 at 0.6135 0.8932 0.1679; neighbours 4 O at 1.48–1.61 Å
P ×4 at 0.5953 0.1115 0.1698; neighbours 4 O at 1.47–1.62 Å
P ×4 at 0.6272 0.1091 0.3875; neighbours 4 O at 1.48–1.61 Å
P ×4 at 0.6641 0.8888 0.3853; neighbours 4 O at 1.48–1.62 Å
H ×4 at 0.2459 0.0236 0.2828; neighbours 1 O at 0.96 Å
H ×4 at 0.0093 0.0052 0.3075; neighbours 1 O at 0.96 Å
O ×4 at 0.4115 0.8865 0.1112; neighbours 1 P at 1.48 Å, 3 Na at 2.29–2.72 Å
O ×4 at 0.7937 0.8246 0.1479; neighbours 1 P at 1.48 Å, 2 Na at 2.29 Å
O ×4 at 0.4042 0.1138 0.1059; neighbours 1 P at 1.47 Å, 2 Na at 2.28–2.30 Å
O ×4 at 0.7636 0.1882 0.1609; neighbours 1 P at 1.47 Å, 2 Na at 2.28–2.29 Å
O ×4 at 0.8005 0.1847 0.3918; neighbours 1 P at 1.48 Å, 3 Na at 2.39–2.55 Å
O ×4 at 0.4522 0.1119 0.4612; neighbours 1 P at 1.48 Å, 3 Na at 2.35–2.83 Å
O ×4 at 0.8591 0.8264 0.3847; neighbours 1 P at 1.48 Å, 3 Na at 2.33–2.72 Å
O ×4 at 0.4985 0.8727 0.4622; neighbours 1 P at 1.48 Å, 3 Na at 2.37–2.53 Å
O ×4 at 0.5084 0.1077 0.2823; neighbours 2 P at 1.61 Å
O ×4 at 0.5416 0.8859 0.2816; neighbours 2 P at 1.60 Å, 1 Na at 2.97 Å
O ×4 at 0.7482 0.0031 0.3881; neighbours 2 P at 1.61 Å
O ×4 at 0.7129 0.0043 0.1614; neighbours 2 P at 1.61 Å, 1 Na at 2.72 Å
O ×4 at 0.1219 0.9857 0.2628; neighbours 2 H at 0.96 Å, 2 Na at 2.42 Å
Volume 283.0 Å³ per formula unit, formation energy -2.339 eV/atom

ZnO2
Space group P1 (No. 1), 18 atoms in the conventional cell
Cell: a = 3.289 Å, b = 6.396 Å, c = 12.606 Å, α = 103.97 °, β = 97.50 °, γ = 90.08 °
Zn ×1 at 0.6078 0.3482 0.2501; neighbours 4 O at 1.88–2.09 Å
Zn ×1 at 0.3589 0.6518 0.7499; neighbours 4 O at 1.88–2.08 Å
Zn ×1 at 0.3569 0.1713 0.7185; neighbours 4 O at 1.86–2.12 Å
Zn ×1 at 0.6406 0.8285 0.2815; neighbours 4 O at 1.86–2.12 Å
Zn ×1 at 0.7506 0.2666 0.4693; neighbours 5 O at 1.89–2.12 Å
Zn ×1 at 0.2824 0.7335 0.5307; neighbours 5 O at 1.89–2.12 Å
O ×1 at 0.5780 0.5396 0.4081; neighbours 1 O at 1.52 Å, 3 Zn at 2.08–2.12 Å
O ×1 at 0.1699 0.4605 0.5919; neighbours 1 O at 1.52 Å, 3 Zn at 2.08–2.12 Å
O ×1 at 0.4378 0.8760 0.6805; neighbours 3 Zn at 1.86–1.89 Å
O ×1 at 0.7560 0.1243 0.3196; neighbours 3 Zn at 1.86–1.89 Å
O ×1 at 0.0835 0.4443 0.1911; neighbours 1 O at 1.49 Å, 2 Zn at 1.95–1.97 Å
O ×1 at 0.8929 0.5557 0.8088; neighbours 1 O at 1.49 Å, 2 Zn at 1.95–1.97 Å
O ×1 at 0.8920 0.3153 0.7815; neighbours 1 O at 1.49 Å, 2 Zn at 1.95–1.96 Å
O ×1 at 0.1116 0.6846 0.2185; neighbours 1 O at 1.49 Å, 2 Zn at 1.95–1.96 Å
O ×1 at 0.3207 0.2323 0.5595; neighbours 1 O at 1.52 Å, 3 Zn at 1.97–2.12 Å
O ×1 at 0.7624 0.7678 0.4405; neighbours 1 O at 1.52 Å, 3 Zn at 1.97–2.12 Å
O ×1 at 0.5147 0.9939 0.0473; neighbours 1 O at 1.20 Å
O ×1 at 0.4830 0.0059 0.9527; neighbours 1 O at 1.20 Å
Volume 42.5 Å³ per formula unit, formation energy -0.871 eV/atom

YbPmCd2
Space group Fm-3m (No. 225), 16 atoms in the conventional cell
Cell: a = 7.544 Å
Yb ×4 at 0.5000 0.0000 0.0000; neighbours 8 Cd at 3.27 Å, 6 Pm at 3.77 Å
Pm ×4 at 0.0000 0.5000 0.5000; neighbours 8 Cd at 3.27 Å, 6 Yb at 3.77 Å
Cd ×8 at 0.2500 0.7500 0.7500; neighbours 4 Yb at 3.27 Å, 4 Pm at 3.27 Å
Volume 107.3 Å³ per formula unit, formation energy -0.354 eV/atom
Same arrangement of atoms: HoLuCd2, MgNdTl2, SmTmHg2, Li2MgHg